## Mg14ANbO16 (P4/mmm), A = Ti, V, Fe and Ni (computed, ±0.03 eV per atom)

compound,a (Å),c (Å),volume per formula unit (Å³),A–O distance (Å),formation energy (eV per formula unit)
Mg14TiNbO16,8.485,4.248,305.8,2.12,-92.59
Mg14VNbO16,8.459,4.245,303.7,2.12,-92.58
Mg14FeNbO16,8.468,4.232,303.5,2.12,-91.30
Mg14NiNbO16,8.440,4.229,301.2,2.11,-91.27

---

## Li4Mn3NbO8 polymorphs (±7 meV/atom)

a) P1, 156.3 Å³ per formula unit, relative energy 6 meV/atom
   Li: 4 to 6 O at 2.02–2.43 Å
   Mn: 6 O at 1.88–2.34 Å
   Nb: 6 O at 1.93–2.11 Å
   O: 2 to 3 Li at 2.02–2.43 Å, 2 to 3 Mn at 1.88–2.34 Å, 0 to 1 Nb at 1.93–2.11 Å
b) P2/c, 155.5 Å³ per formula unit, relative energy 1 meV/atom
   Li: 6 O at 2.05–2.39 Å
   Mn: 6 O at 1.91–2.23 Å
   Nb: 6 O at 1.97–2.05 Å
   O: 2 to 3 Mn at 1.91–2.23 Å, 3 Li at 2.05–2.39 Å, 0 to 1 Nb at 1.97–2.05 Å
c) P1, 155.8 Å³ per formula unit, relative energy 5 meV/atom
   Li: 5 to 6 O at 2.04–2.39 Å
   Mn: 6 O at 1.89–2.30 Å
   Nb: 6 O at 1.96–2.07 Å
   O: 2 to 3 Mn at 1.89–2.30 Å, 2 to 3 Li at 2.04–2.39 Å, 0 to 1 Nb at 1.96–2.07 Å
d) P1, 156.1 Å³ per formula unit, relative energy 0 meV/atom
   Li: 5 to 6 O at 2.01–2.45 Å
   Mn: 6 O at 1.90–2.27 Å
   Nb: 6 O at 1.95–2.08 Å
   O: 2 to 3 Mn at 1.90–2.27 Å, 2 to 3 Li at 2.01–2.45 Å, 0 to 1 Nb at 1.95–2.08 Å

---

## Mg14NbMn polymorphs (±10 kJ/mol)

a) P-6m2, 342.8 Å³ per formula unit, relative energy 9.6 kJ/mol; a = 6.288 Å, c = 10.010 Å
   Mg: 10 to 12 Mg at 3.03–3.26 Å, 0 to 2 Mn at 3.07–3.14 Å, 0 to 2 Nb at 3.03–3.14 Å
   Mn: 12 Mg at 3.07–3.14 Å
   Nb: 12 Mg at 3.03–3.14 Å
b) Amm2, 343.0 Å³ per formula unit, relative energy 0.0 kJ/mol; a = 10.061 Å, b = 6.219 Å, c = 10.964 Å
   Mg: 8 to 12 Mg at 3.02–3.23 Å, 0 to 2 Nb at 3.00–3.18 Å, 0 to 2 Mn at 3.01–3.18 Å
   Mn: 10 Mg at 3.01–3.18 Å, 2 Nb at 3.11 Å
   Nb: 10 Mg at 3.00–3.18 Å, 2 Mn at 3.11 Å

---

## Crystal structures (±0.03 eV/atom)

### Mn3NbO8
Space group P2_1 (No. 4), 24 atoms in the conventional cell
Cell: a = 5.712 Å, b = 9.181 Å, c = 5.718 Å, β = 118.32 °
Mn ×2; neighbours 6 O at 1.90–2.19 Å
Mn ×2; neighbours 6 O at 1.84–1.97 Å, 1 Mn at 2.81 Å
Mn ×2; neighbours 6 O at 1.87–1.97 Å, 1 Mn at 2.81 Å
Nb ×2; neighbours 6 O at 1.88–2.15 Å
O ×2; neighbours 1 Nb at 1.92 Å, 2 Mn at 1.97 Å
O ×2; neighbours 2 Mn at 1.84–2.19 Å, 1 Nb at 2.00 Å
O ×2; neighbours 3 Mn at 1.89–1.92 Å
O ×2; neighbours 3 Mn at 1.90 Å
O ×2; neighbours 1 Nb at 1.93 Å, 2 Mn at 1.94 Å
O ×2; neighbours 2 Mn at 1.87–1.95 Å, 1 Nb at 2.09 Å
O ×2; neighbours 2 Mn at 1.87 Å, 1 Nb at 2.15 Å
O ×2; neighbours 1 Nb at 1.88 Å, 2 Mn at 1.93–2.13 Å
Volume 132.0 Å³ per formula unit, formation energy -2.093 eV/atom

### LiFe6O4F8
Space group C2 (No. 5), 38 atoms in the conventional cell
Cell: a = 9.258 Å, b = 6.520 Å, c = 7.320 Å, β = 110.11 °
Li ×2; neighbours 6 F at 1.87–2.35 Å
Fe ×4; neighbours 3 O at 1.90–2.00 Å, 3 F at 2.04–2.15 Å
Fe ×4; neighbours 1 O at 1.88 Å, 5 F at 1.97–2.23 Å
Fe ×2; neighbours 2 O at 1.88 Å, 2 F at 2.08 Å
Fe ×2; neighbours 2 O at 1.91–1.97 Å, 4 F at 2.00–2.03 Å
O ×4; neighbours 3 Fe at 1.88–1.90 Å
O ×2; neighbours 3 Fe at 1.93–1.97 Å
O ×2; neighbours 3 Fe at 1.91–2.00 Å
F ×4; neighbours 1 Li at 1.87 Å, 2 Fe at 1.97–2.15 Å
F ×4; neighbours 3 Fe at 2.03–2.11 Å, 1 Li at 2.35 Å
F ×4; neighbours 3 Fe at 2.00–2.08 Å
F ×4; neighbours 3 Fe at 2.04–2.23 Å, 1 Li at 2.06 Å
Volume 207.4 Å³ per formula unit, formation energy -2.153 eV/atom

### K3LuF6
Space group P2_1/c (No. 14), 20 atoms in the conventional cell
Cell: a = 6.221 Å, b = 6.495 Å, c = 10.735 Å, β = 124.35 °
K ×2; neighbours 6 F at 2.55–2.63 Å
K ×4; neighbours 8 F at 2.61–3.38 Å
Lu ×2; neighbours 6 F at 2.12 Å
F ×4; neighbours 1 Lu at 2.13 Å, 4 K at 2.63–3.38 Å
F ×4; neighbours 1 Lu at 2.13 Å, 3 K at 2.61–2.66 Å
F ×4; neighbours 1 Lu at 2.12 Å, 4 K at 2.55–3.10 Å
Volume 179.1 Å³ per formula unit, formation energy -3.573 eV/atom